Relaxed crystal structures (calculated, machine-learned potential, ±0.03 eV/atom)

### V3O5F
Space group P1 (No. 1), 18 atoms in the conventional cell
Cell: a = 5.419 Å, b = 5.421 Å, c = 6.983 Å, α = 73.11 °, β = 73.10 °, γ = 72.39 °
V ×1 at 0.3140 0.3166 0.1894; neighbours 5 O at 1.81–2.13 Å, 1 F at 2.14 Å, 1 V at 2.84 Å
V ×1 at 0.6572 0.6620 0.3321; neighbours 6 O at 1.93–2.04 Å
V ×1 at 0.3403 0.3453 0.6732; neighbours 5 O at 1.94–2.06 Å, 1 F at 2.07 Å
V ×1 at 0.6858 0.6879 0.8127; neighbours 5 O at 1.80–2.12 Å, 1 F at 2.13 Å, 1 V at 2.83 Å
V ×1 at 0.9866 0.9929 0.4791; neighbours 5 O at 1.75–1.92 Å, 1 F at 2.11 Å, 2 V at 2.83 Å
V ×1 at 0.0283 0.9646 0.0042; neighbours 4 O at 1.69–2.00 Å, 2 F at 1.98–2.10 Å
O ×1 at 0.3536 0.9679 0.3449; neighbours 3 V at 1.87–1.95 Å
O ×1 at 0.0382 0.6505 0.6617; neighbours 3 V at 1.88–1.95 Å
O ×1 at 0.7631 0.7663 0.0321; neighbours 3 V at 1.89–1.98 Å
O ×1 at 0.4320 0.4328 0.3572; neighbours 3 V at 1.81–2.06 Å
O ×1 at 0.8941 0.9032 0.2931; neighbours 3 V at 1.75–2.01 Å
O ×1 at 0.2315 0.2338 0.9700; neighbours 3 V at 1.91–2.00 Å
O ×1 at 0.5724 0.5708 0.6455; neighbours 3 V at 1.80–2.04 Å
O ×1 at 0.2961 0.7050 0.9981; neighbours 3 V at 1.69–2.13 Å
O ×1 at 0.9669 0.3597 0.3431; neighbours 3 V at 1.86–1.96 Å
O ×1 at 0.6431 0.0383 0.6616; neighbours 3 V at 1.87–1.95 Å
F ×1 at 0.0918 0.1062 0.7036; neighbours 3 V at 1.98–2.11 Å
F ×1 at 0.7049 0.2962 0.9983; neighbours 3 V at 2.10–2.14 Å
Volume 91.2 Å³ per formula unit, formation energy -2.602 eV/atom

### Ca2Al2Sn2O9
Space group Pbcn (No. 60), 60 atoms in the conventional cell
Cell: a = 8.945 Å, b = 5.474 Å, c = 14.854 Å
Ca ×8 at 0.5668 0.8623 0.6459; neighbours 7 O at 2.29–2.60 Å
Al ×8 at 0.8435 0.8099 0.5284; neighbours 4 O at 1.74–1.77 Å
Sn ×8 at 0.8444 0.8663 0.8340; neighbours 6 O at 2.00–2.20 Å
O ×8 at 0.6620 0.6910 0.9090; neighbours 1 Al at 1.77 Å, 2 Sn at 2.10–2.20 Å, 1 Ca at 2.39 Å
O ×8 at 0.7275 0.5802 0.5719; neighbours 2 Al at 1.74–1.75 Å, 2 Ca at 2.38–2.45 Å
O ×8 at 0.8323 0.5361 0.7726; neighbours 2 Sn at 2.03–2.05 Å, 2 Ca at 2.29–2.60 Å
O ×8 at 0.0159 0.7293 0.5735; neighbours 1 Al at 1.74 Å, 1 Sn at 2.00 Å, 1 Ca at 2.40 Å
O ×4 at 0.5000 0.5254 0.7500; neighbours 2 Sn at 2.06 Å, 2 Ca at 2.48 Å
Volume 181.8 Å³ per formula unit, formation energy -2.919 eV/atom